Relaxed crystal structures (calculated, ±5 kJ/mol per atom)

### K3V
Space group Fm-3m (No. 225), 16 atoms in the conventional cell
Cell: a = 9.170 Å
K ×8 at 0.2500 0.2500 0.2500; neighbours 10 K at 3.97–4.58 Å, 4 V at 3.97 Å
K ×4 at 0.5000 0.0000 0.0000; neighbours 8 K at 3.97 Å
V ×4 at 0.0000 0.0000 0.0000; neighbours 8 K at 3.97 Å
Volume 192.7 Å³ per formula unit, formation energy 339 kJ/mol

---

### K3W
Space group Fm-3m (No. 225), 16 atoms in the conventional cell
Cell: a = 8.966 Å
K ×8 at 0.2500 0.2500 0.7500; neighbours 10 K at 3.88–4.48 Å, 4 W at 3.88 Å
K ×4 at 0.0000 0.0000 0.0000; neighbours 8 K at 3.88 Å, 6 W at 4.48 Å
W ×4 at 0.5000 0.0000 0.0000; neighbours 14 K at 3.88–4.48 Å
Volume 180.2 Å³ per formula unit, formation energy 580 kJ/mol

---

Relaxed crystal structures (±1.2 kcal/mol per atom)

### K3Y
Space group I4/mmm (No. 139), 8 atoms in the conventional cell
Cell: a = 5.923 Å, c = 12.533 Å
K ×4 at 0.5000 0.0000 0.7500
K ×2 at 0.0000 0.0000 0.5000
Y ×2 at 0.0000 0.0000 0.0000
Volume 219.8 Å³ per formula unit, formation energy 53 kcal/mol
Same arrangement of atoms: Ba3Sm, Tm3Np, Pm3Tm, MgTl3

---

### KY
Space group P-6m2 (No. 187), 2 atoms in the conventional cell
Cell: a = 3.667 Å, c = 7.172 Å
K ×1 at 0.6667 0.3333 0.5000
Y ×1 at 0.3333 0.6667 0.0000
Volume 83.5 Å³ per formula unit, formation energy 24 kcal/mol
Same arrangement of atoms: LiHf

---

### K3Y
Space group P1 (No. 1), 8 atoms in the conventional cell
Cell: a = 3.964 Å, b = 10.158 Å, c = 10.920 Å, α = 95.30 °, β = 90.02 °, γ = 90.01 °
K ×1 at 0.2533 0.9197 0.3463
K ×1 at 0.2500 0.8196 0.8872
K ×1 at 0.2519 0.4225 0.8138
K ×1 at 0.7509 0.0812 0.6547
K ×1 at 0.7386 0.1802 0.1120
K ×1 at 0.7567 0.5777 0.1863
Y ×1 at 0.7496 0.6302 0.5567
Y ×1 at 0.2490 0.3690 0.4430
Volume 218.9 Å³ per formula unit, formation energy 31 kcal/mol

---

### K3Yb
Space group Fm-3m (No. 225), 16 atoms in the conventional cell
Cell: a = 10.017 Å
K ×8 at 0.7500 0.2500 0.7500
K ×4 at 0.5000 0.5000 0.5000
Yb ×4 at 0.0000 0.5000 0.5000
Volume 251.2 Å³ per formula unit, formation energy 13 kcal/mol
Same arrangement of atoms: NaCa3, K3Dy, K3V, K3Sn

---

### KYb3
Space group Fm-3m (No. 225), 16 atoms in the conventional cell
Cell: a = 9.066 Å
K ×4 at 0.0000 0.5000 0.0000
Yb ×8 at 0.7500 0.2500 0.2500
Yb ×4 at 0.0000 0.0000 0.0000
Volume 186.3 Å³ per formula unit, formation energy 16 kcal/mol
Same arrangement of atoms: Tm3V, Na3Tc, Rb3Ir, MgMo3

---

### KYb3
Space group I4/mmm (No. 139), 8 atoms in the conventional cell
Cell: a = 5.747 Å, c = 11.474 Å
K ×2 at 0.5000 0.5000 0.5000
Yb ×4 at 0.0000 0.5000 0.2500
Yb ×2 at 0.5000 0.5000 0.0000
Volume 189.5 Å³ per formula unit, formation energy 16 kcal/mol
Same arrangement of atoms: Ba3Tb, Re3Ir, MoTc3, IrCd3